## Crystal structures (calculated, machine-learned potential, ±1.2 kcal/mol per atom)

TmIr
Space group Pm-3m (No. 221), 2 atoms in the conventional cell
Cell: a = 3.350 Å
Tm ×1; neighbours 8 Ir at 2.90 Å, 18 Tm at 3.35–4.74 Å
Ir ×1; neighbours 8 Tm at 2.90 Å, 6 Ir at 3.35 Å
Volume 37.6 Å³ per formula unit, formation energy -40 kcal/mol

LiCrPO4
Space group Pnma (No. 62), 28 atoms in the conventional cell
Cell: a = 10.045 Å, b = 6.223 Å, c = 4.688 Å
Li ×4; neighbours 6 O at 2.11–2.22 Å
Cr ×4; neighbours 6 O at 2.02–2.35 Å
P ×4; neighbours 4 O at 1.53 Å
O ×8; neighbours 1 P at 1.54 Å, 2 Cr at 2.11–2.35 Å, 1 Li at 2.11 Å
O ×4; neighbours 1 P at 1.54 Å, 1 Cr at 2.02 Å, 2 Li at 2.17 Å
O ×4; neighbours 1 P at 1.53 Å, 1 Cr at 2.08 Å, 2 Li at 2.22 Å
Volume 73.3 Å³ per formula unit, formation energy -397 kcal/mol

MgMoF5
Space group P2_1/c (No. 14), 28 atoms in the conventional cell
Cell: a = 5.090 Å, b = 10.029 Å, c = 7.614 Å, β = 108.70 °
Mg ×4; neighbours 6 F at 1.91–2.41 Å
Mo ×4; neighbours 6 F at 1.99–2.08 Å
F ×4; neighbours 1 Mg at 1.93 Å, 1 Mo at 2.03 Å
F ×4; neighbours 2 Mg at 1.99–2.07 Å, 1 Mo at 2.05 Å
F ×4; neighbours 1 Mg at 1.91 Å, 1 Mo at 1.99 Å
F ×4; neighbours 1 Mg at 1.91 Å, 1 Mo at 2.04 Å
F ×4; neighbours 2 Mo at 2.07 Å, 1 Mg at 2.41 Å
Volume 92.0 Å³ per formula unit, formation energy -478 kcal/mol

NaAlSiO4
Space group P6_1 (No. 169), 168 atoms in the conventional cell
Cell: a = 9.931 Å, c = 24.639 Å
Na ×6; neighbours 6 O at 2.29–2.59 Å
Na ×6; neighbours 7 O at 2.34–3.01 Å
Na ×6; neighbours 6 O at 2.28–2.91 Å
Na ×6; neighbours 8 O at 2.32–3.00 Å
Al ×6; neighbours 4 O at 1.74 Å
Al ×6; neighbours 4 O at 1.74 Å
Al ×6; neighbours 4 O at 1.74 Å
Al ×6; neighbours 4 O at 1.72–1.75 Å
Si ×6; neighbours 4 O at 1.61 Å
Si ×6; neighbours 4 O at 1.61 Å
Si ×6; neighbours 4 O at 1.61–1.63 Å
Si ×6; neighbours 4 O at 1.61 Å
O ×6; neighbours 1 Si at 1.62 Å, 1 Al at 1.75 Å, 2 Na at 2.46–2.85 Å
O ×6; neighbours 1 Si at 1.61 Å, 1 Al at 1.73 Å, 1 Na at 2.42 Å
O ×6; neighbours 1 Si at 1.62 Å, 1 Al at 1.74 Å, 2 Na at 2.59–2.83 Å
O ×6; neighbours 1 Si at 1.62 Å, 1 Al at 1.74 Å, 2 Na at 2.41–2.92 Å
O ×6; neighbours 1 Si at 1.61 Å, 1 Al at 1.74 Å, 2 Na at 2.69–2.84 Å
O ×6; neighbours 1 Si at 1.62 Å, 1 Al at 1.74 Å, 1 Na at 2.29 Å
O ×6; neighbours 1 Si at 1.62 Å, 1 Al at 1.75 Å, 2 Na at 2.34–2.97 Å
O ×6; neighbours 1 Si at 1.62 Å, 1 Al at 1.75 Å, 2 Na at 2.35–2.59 Å
O ×6; neighbours 1 Si at 1.62 Å, 1 Al at 1.74 Å, 2 Na at 2.28–3.01 Å
O ×6; neighbours 1 Si at 1.63 Å, 1 Al at 1.75 Å, 2 Na at 2.32–3.00 Å
O ×6; neighbours 1 Si at 1.61 Å, 1 Al at 1.75 Å, 2 Na at 2.34–2.76 Å
O ×6; neighbours 1 Si at 1.62 Å, 1 Al at 1.75 Å, 2 Na at 2.40–2.95 Å
O ×6; neighbours 1 Si at 1.62 Å, 1 Al at 1.75 Å, 1 Na at 2.46 Å
O ×6; neighbours 1 Si at 1.62 Å, 1 Al at 1.74 Å, 2 Na at 2.57–2.91 Å
O ×6; neighbours 1 Si at 1.61 Å, 1 Al at 1.72 Å, 1 Na at 2.57 Å
O ×6; neighbours 1 Si at 1.62 Å, 1 Al at 1.75 Å, 1 Na at 2.38 Å
Volume 87.7 Å³ per formula unit, formation energy -505 kcal/mol

Tb4Pt
Space group Fd-3m (No. 227), 40 atoms in the conventional cell
Cell: a = 10.892 Å
Tb ×32; neighbours 1 Pt at 2.64 Å, 12 Tb at 3.40–4.30 Å
Pt ×8; neighbours 4 Tb at 2.64 Å
Volume 161.5 Å³ per formula unit, formation energy 4 kcal/mol
Same arrangement of atoms: Ho4Rh, Tb4Ir, Yb4Co, Tm4Pt

AgYO3
Space group Cm (No. 8), 10 atoms in the conventional cell
Cell: a = 6.248 Å, b = 3.818 Å, c = 5.841 Å, β = 104.04 °
Y ×2; neighbours 7 O at 2.25–2.45 Å
Ag ×2; neighbours 5 O at 1.97–2.68 Å
O ×2; neighbours 1 Ag at 1.98 Å, 3 Y at 2.31–2.40 Å
O ×2; neighbours 3 Ag at 1.98–2.68 Å, 1 Y at 2.45 Å
O ×2; neighbours 1 Ag at 1.97 Å, 3 Y at 2.25–2.28 Å
Volume 67.6 Å³ per formula unit, formation energy -223 kcal/mol

TlHo3S6
Space group P1 (No. 1), 10 atoms in the conventional cell
Cell: a = 4.925 Å, b = 5.337 Å, c = 10.084 Å, α = 88.32 °, β = 77.84 °, γ = 89.65 °
Ho ×1; neighbours 6 S at 2.60–2.77 Å
Ho ×1; neighbours 7 S at 2.70–3.11 Å
Ho ×1; neighbours 5 S at 2.51–2.70 Å
Tl ×1; neighbours 4 S at 3.13–3.35 Å
S ×1; neighbours 2 Ho at 2.51–2.60 Å, 2 Tl at 3.13–3.16 Å
S ×1; neighbours 4 Ho at 2.64–3.11 Å, 1 Tl at 3.35 Å
S ×1; neighbours 1 S at 2.11 Å, 2 Ho at 2.68 Å
S ×1; neighbours 4 Ho at 2.67–2.80 Å
S ×1; neighbours 3 Ho at 2.68–2.70 Å, 1 Tl at 3.24 Å
S ×1; neighbours 1 S at 2.11 Å, 3 Ho at 2.77 Å
Volume 259.0 Å³ per formula unit, formation energy -387 kcal/mol

SnH16C4N2Cl6
Space group Pnnm (No. 58), 58 atoms in the conventional cell
Cell: a = 7.264 Å, b = 14.151 Å, c = 7.070 Å
Sn ×2; neighbours 6 Cl at 2.43 Å
H ×8; neighbours 1 C at 1.09 Å
H ×4; neighbours 1 C at 1.08 Å
H ×8; neighbours 1 C at 1.09 Å
H ×4; neighbours 1 C at 1.08 Å
H ×8; neighbours 1 N at 1.02 Å
C ×4; neighbours 3 H at 1.08 Å, 1 N at 1.48 Å
C ×4; neighbours 3 H at 1.08 Å, 1 N at 1.48 Å
N ×4; neighbours 2 H at 1.02 Å, 2 C at 1.48 Å
Cl ×8; neighbours 1 Sn at 2.43 Å
Cl ×4; neighbours 1 Sn at 2.43 Å
Volume 363.4 Å³ per formula unit, formation energy -349 kcal/mol